## Crystal structure (computed, ±4 kJ/mol per atom)

Sr4U2O9
Space group P-1 (No. 2), 60 atoms in the conventional cell
Cell: a = 8.601 Å, b = 10.440 Å, c = 12.148 Å, α = 72.86 °, β = 88.92 °, γ = 66.62 °
Sr ×2 at 0.6618 0.6724 0.8346; neighbours 6 O at 2.41–2.51 Å
Sr ×2 at 0.5573 0.3594 0.8991; neighbours 8 O at 2.45–3.22 Å
Sr ×2 at 0.2807 0.9859 0.7614; neighbours 8 O at 2.42–3.32 Å
Sr ×2 at 0.0329 0.3540 0.9108; neighbours 8 O at 2.48–3.30 Å
Sr ×2 at 0.2187 0.0200 0.2285; neighbours 8 O at 2.51–3.23 Å
Sr ×1 at 0.0000 0.0000 0.0000; neighbours 6 O at 2.45–2.52 Å
Sr ×1 at 0.0000 0.0000 0.5000; neighbours 6 O at 2.43–2.47 Å
Sr ×2 at 0.8880 0.6884 0.5651; neighbours 8 O at 2.41–3.07 Å
Sr ×2 at 0.6257 0.3168 0.4281; neighbours 8 O at 2.44–3.10 Å
U ×2 at 0.8300 0.3378 0.6652; neighbours 6 O at 2.04–2.30 Å
U ×2 at 0.3337 0.3305 0.6676; neighbours 6 O at 2.14–2.23 Å
U ×2 at 0.1685 0.6645 0.8290; neighbours 6 O at 2.08–2.36 Å
U ×1 at 0.5000 0.0000 0.0000; neighbours 6 O at 2.09–2.30 Å
U ×1 at 0.5000 0.0000 0.5000; neighbours 6 O at 2.08–2.32 Å
O ×2 at 0.4047 0.6554 0.7781; neighbours 1 U at 2.09 Å, 4 Sr at 2.42–3.12 Å
O ×2 at 0.2475 0.4361 0.7969; neighbours 2 U at 2.14–2.36 Å, 2 Sr at 2.55–2.67 Å
O ×2 at 0.6259 0.8845 0.6665; neighbours 1 U at 2.08 Å, 4 Sr at 2.45–3.06 Å
O ×2 at 0.4776 0.1299 0.8070; neighbours 2 U at 2.17–2.30 Å, 3 Sr at 2.56–3.22 Å
O ×2 at 0.1200 0.2652 0.6708; neighbours 2 U at 2.20–2.30 Å, 3 Sr at 2.57–3.30 Å
O ×2 at 0.8193 0.5095 0.7174; neighbours 1 U at 2.04 Å, 3 Sr at 2.46–2.66 Å
O ×2 at 0.4858 0.8331 0.9439; neighbours 1 U at 2.09 Å, 3 Sr at 2.47–2.53 Å
O ×2 at 0.2350 0.0860 0.9997; neighbours 1 U at 2.09 Å, 4 Sr at 2.52–3.32 Å
O ×2 at 0.0578 0.3473 0.1159; neighbours 1 U at 2.08 Å, 4 Sr at 2.41–3.00 Å
O ×2 at 0.8432 0.2230 0.8388; neighbours 1 U at 2.08 Å, 4 Sr at 2.45–3.11 Å
O ×2 at 0.7207 0.4493 0.9965; neighbours 1 U at 2.12 Å, 4 Sr at 2.44–2.98 Å
O ×2 at 0.0888 0.8780 0.8499; neighbours 1 U at 2.15 Å, 3 Sr at 2.42–2.51 Å
O ×2 at 0.7238 0.0114 0.4413; neighbours 1 U at 2.08 Å, 4 Sr at 2.44–2.99 Å
O ×2 at 0.5795 0.7788 0.4621; neighbours 2 U at 2.16–2.32 Å, 2 Sr at 2.53–2.63 Å
O ×2 at 0.9326 0.2317 0.3469; neighbours 1 U at 2.11 Å, 4 Sr at 2.41–3.23 Å
O ×2 at 0.8122 0.4683 0.4794; neighbours 2 U at 2.23 Å, 3 Sr at 2.60–3.07 Å
O ×2 at 0.4587 0.5960 0.3477; neighbours 2 U at 2.19–2.29 Å, 3 Sr at 2.56–3.10 Å
O ×2 at 0.1570 0.8351 0.3875; neighbours 1 U at 2.05 Å, 3 Sr at 2.47–2.60 Å
Volume 237.7 Å³ per formula unit, formation energy -5024 kJ/mol